Crystal structure (computed, ±0.03 eV/atom)

### MgNi4O6
Space group Cmcm (No. 63), 44 atoms in the conventional cell
Cell: a = 2.871 Å, b = 9.539 Å, c = 14.531 Å
Mg ×4 at 0.0000 0.1594 0.2500; neighbours 6 O at 2.01–2.21 Å
Ni ×8 at 0.0000 0.3628 0.5442; neighbours 6 O at 1.87–2.05 Å
Ni ×8 at 0.5000 0.4072 0.1368; neighbours 6 O at 1.91–2.18 Å
O ×4 at 0.0000 0.0000 0.0000; neighbours 6 Ni at 2.05–2.18 Å
O ×8 at 0.5000 0.0503 0.3406; neighbours 3 Ni at 1.87–2.01 Å, 2 Mg at 2.21 Å
O ×8 at 0.0000 0.2758 0.4244; neighbours 5 Ni at 1.93–2.10 Å
O ×4 at 0.5000 0.3064 0.2500; neighbours 2 Ni at 1.91 Å, 2 Mg at 2.01 Å
Volume 99.5 Å³ per formula unit, formation energy -1.427 eV/atom